# Relaxed crystal structures (calculated, machine-learned potential, ±0.7 kcal/mol per atom)

### Li4Al3Si3ClO12
Space group P-43n (No. 218), 46 atoms in the conventional cell
Cell: a = 8.394 Å
Li ×8 at 0.1738 0.1738 0.1738; neighbours 3 O at 2.01 Å, 1 Cl at 2.53 Å
Al ×6 at 0.0000 0.7500 0.5000; neighbours 4 O at 1.74 Å
Si ×6 at 0.7500 0.0000 0.5000; neighbours 4 O at 1.62 Å
Cl ×2 at 0.5000 0.5000 0.5000; neighbours 4 Li at 2.53 Å
O ×24 at 0.6432 0.9070 0.6315; neighbours 1 Si at 1.62 Å, 1 Al at 1.74 Å, 1 Li at 2.01 Å
Volume 295.7 Å³ per formula unit, formation energy -1643 kcal/mol

---

### ZnNi9O10
Space group P-1 (No. 2), 20 atoms in the conventional cell
Cell: a = 5.110 Å, b = 5.901 Å, c = 6.599 Å, α = 102.92 °, β = 97.43 °, γ = 106.78 °
Zn ×1 at 0.0000 0.0000 0.0000; neighbours 6 O at 2.10 Å
Ni ×1 at 0.0000 0.5000 0.0000; neighbours 6 O at 2.08 Å
Ni ×2 at 0.3998 0.7995 0.7997; neighbours 6 O at 2.08 Å
Ni ×2 at 0.3996 0.3001 0.7995; neighbours 6 O at 2.07–2.09 Å
Ni ×2 at 0.2002 0.4005 0.4006; neighbours 6 O at 2.08 Å
Ni ×2 at 0.7994 0.1001 0.5998; neighbours 6 O at 2.07–2.09 Å
O ×2 at 0.6968 0.1513 0.8992; neighbours 5 Ni at 2.07–2.09 Å, 1 Zn at 2.11 Å
O ×2 at 0.0993 0.4503 0.7002; neighbours 6 Ni at 2.08 Å
O ×2 at 0.6977 0.6469 0.8987; neighbours 5 Ni at 2.07–2.09 Å, 1 Zn at 2.10 Å
O ×2 at 0.1005 0.9490 0.6969; neighbours 5 Ni at 2.07–2.09 Å, 1 Zn at 2.11 Å
O ×2 at 0.4997 0.2502 0.4993; neighbours 6 Ni at 2.08 Å
Volume 181.7 Å³ per formula unit, formation energy -591 kcal/mol

---

### Ca8Be5Al3Si18O56
Space group P1 (No. 1), 90 atoms in the conventional cell
Cell: a = 5.002 Å, b = 11.800 Å, c = 19.376 Å, α = 89.81 °, β = 89.79 °, γ = 77.86 °
Ca: neighbours 7 O at 2.30–2.70 Å
Be: neighbours 4 O at 1.56–1.86 Å
Al: neighbours 4 O at 1.73–1.74 Å
Si: neighbours 4 O at 1.58–1.71 Å
O: neighbours 0 to 2 Si at 1.58–1.71 Å, 0 to 1 Be at 1.56–1.86 Å, 0 to 2 Ca at 2.30–2.70 Å, 0 to 1 Al at 1.73–1.74 Å
Volume 1118.1 Å³ per formula unit, formation energy -6535 kcal/mol